## Lowest-energy products of mixtures of solids, 0 K (calculated, machine-learned potential)

2 Ga2S3 + 5 Ru = 2 RuGa2 + 3 RuS2   -13 ± 12 kcal/mol
CaCl2 + Mn: no products of lower energy found
Pr2O3 + Cd: no products of lower energy found
RhBr3 + EuBr3: no products of lower energy found


## Reaction energies between solids at 0 K

Ga2S3 + 3 Dy2S3 -> 2 Dy3GaS6   −9 ± 11 kcal/mol
HfF4 + EuF3 -> EuHfF7   5 ± 1.5 kcal/mol
BaS + SnS2 -> BaSnS3   −9 ± 3 kcal/mol
3 K2O + CdO -> K6CdO4   −20 ± 4 kcal/mol
3 BaO + 2 HfO2 -> Ba3Hf2O7   −66 ± 5 kcal/mol
3 CsCl + 2 YCl3 -> Cs3Y2Cl9   −31 ± 2 kcal/mol